Crystal structures (calculated, from a machine-learned potential, ±0.7 kcal/mol per atom)

### Ca2CuWO6
Space group C2 (No. 5), 20 atoms in the conventional cell
Cell: a = 9.767 Å, b = 5.349 Å, c = 5.328 Å, β = 122.66 °
Ca ×4 at 0.2510 0.9870 0.2759; neighbours 8 O at 2.27–3.10 Å
Cu ×2 at 0.0000 0.4932 0.0000; neighbours 6 O at 1.95–2.38 Å
W ×2 at 0.0000 0.9962 0.5000; neighbours 6 O at 1.88–1.94 Å
O ×4 at 0.0593 0.2449 0.3097; neighbours 1 W at 1.94 Å, 1 Cu at 1.95 Å, 2 Ca at 2.36–2.41 Å
O ×4 at 0.4457 0.2457 0.6886; neighbours 1 W at 1.91 Å, 1 Cu at 1.98 Å, 2 Ca at 2.41 Å
O ×4 at 0.2818 0.5149 0.1784; neighbours 1 W at 1.88 Å, 4 Ca at 2.27–3.10 Å, 1 Cu at 2.38 Å
Volume 117.2 Å³ per formula unit, formation energy -577 kcal/mol

### LiVSiO4
Space group Cc (No. 9), 224 atoms in the conventional cell
Cell: a = 17.545 Å, b = 9.868 Å, c = 16.020 Å, β = 99.15 °
Li ×4 at 0.9953 0.7982 0.0017; neighbours 4 O at 1.89–2.01 Å
Li ×4 at 0.8580 0.4456 0.2508; neighbours 4 O at 1.94–2.06 Å
Li ×4 at 0.8296 0.9168 0.2495; neighbours 4 O at 1.94–2.02 Å
Li ×4 at 0.7777 0.0791 0.0023; neighbours 4 O at 1.92–2.02 Å
Li ×4 at 0.7448 0.5445 0.0053; neighbours 4 O at 1.91–2.03 Å
Li ×4 at 0.6141 0.1886 0.2513; neighbours 4 O at 1.93–2.03 Å
Li ×4 at 0.5746 0.6701 0.2552; neighbours 4 O at 1.93–2.11 Å
Li ×4 at 0.5270 0.8297 0.0031; neighbours 4 O at 1.92–2.00 Å
V ×4 at 0.9226 0.2032 0.1278; neighbours 4 O at 1.88–1.90 Å
V ×4 at 0.8880 0.6712 0.1283; neighbours 4 O at 1.88–1.90 Å
V ×4 at 0.8410 0.1687 0.3822; neighbours 4 O at 1.89–1.92 Å
V ×4 at 0.8066 0.6960 0.3808; neighbours 4 O at 1.89–1.91 Å
V ×4 at 0.6715 0.9556 0.1273; neighbours 4 O at 1.88–1.90 Å
V ×4 at 0.6379 0.4163 0.1341; neighbours 4 O at 1.89–1.91 Å
V ×4 at 0.5883 0.4143 0.3798; neighbours 4 O at 1.89–1.91 Å
V ×4 at 0.5602 0.9501 0.3842; neighbours 4 O at 1.90 Å
Si ×4 at 0.9893 0.9163 0.1891; neighbours 4 O at 1.62 Å
Si ×4 at 0.9286 0.9099 0.4381; neighbours 4 O at 1.62 Å
Si ×4 at 0.8979 0.4419 0.4408; neighbours 4 O at 1.62 Å
Si ×4 at 0.7700 0.1955 0.1891; neighbours 4 O at 1.62 Å
Si ×4 at 0.7357 0.6660 0.1902; neighbours 4 O at 1.62 Å
Si ×4 at 0.6803 0.1615 0.4395; neighbours 4 O at 1.62–1.63 Å
Si ×4 at 0.6482 0.6924 0.4452; neighbours 4 O at 1.62 Å
Si ×4 at 0.5168 0.9473 0.1894; neighbours 4 O at 1.62 Å
O ×4 at 0.9968 0.3379 0.1129; neighbours 1 Si at 1.63 Å, 1 V at 1.90 Å, 1 Li at 1.92 Å
O ×4 at 0.9788 0.0779 0.2023; neighbours 1 Si at 1.62 Å, 1 V at 1.88 Å, 1 Li at 1.98 Å
O ×4 at 0.9422 0.5398 0.1987; neighbours 1 Si at 1.62 Å, 1 V at 1.88 Å, 1 Li at 2.03 Å
O ×4 at 0.9136 0.6690 0.0172; neighbours 1 Si at 1.63 Å, 1 V at 1.90 Å, 1 Li at 1.96 Å
O ×4 at 0.9748 0.5254 0.4273; neighbours 1 Si at 1.62 Å, 1 V at 1.90 Å, 1 Li at 2.00 Å
O ×4 at 0.8885 0.1303 0.0198; neighbours 1 Si at 1.63 Å, 1 V at 1.88 Å, 1 Li at 1.98 Å
O ×4 at 0.9054 0.8440 0.1786; neighbours 1 Si at 1.62 Å, 1 V at 1.89 Å, 1 Li at 2.01 Å
O ×4 at 0.9324 0.0724 0.4240; neighbours 1 Si at 1.62 Å, 1 V at 1.89 Å, 1 Li at 1.99 Å
O ×4 at 0.8685 0.3492 0.3576; neighbours 1 Si at 1.63 Å, 1 V at 1.90 Å, 1 Li at 1.94 Å
O ×4 at 0.8705 0.8428 0.3596; neighbours 1 Si at 1.63 Å, 1 V at 1.90 Å, 1 Li at 1.94 Å
O ×4 at 0.8401 0.2912 0.1687; neighbours 1 Si at 1.62 Å, 1 V at 1.89 Å, 1 Li at 2.00 Å
O ×4 at 0.8316 0.5482 0.4573; neighbours 1 Si at 1.62 Å, 1 V at 1.91 Å, 1 Li at 2.03 Å
O ×4 at 0.7806 0.6310 0.1110; neighbours 1 Si at 1.63 Å, 1 V at 1.90 Å, 1 Li at 1.91 Å
O ×4 at 0.7995 0.1041 0.2723; neighbours 1 Si at 1.63 Å, 1 V at 1.90 Å, 1 Li at 1.97 Å
O ×4 at 0.7915 0.6088 0.2738; neighbours 1 Si at 1.63 Å, 1 V at 1.90 Å, 1 Li at 2.06 Å
O ×4 at 0.7459 0.0891 0.1114; neighbours 1 Si at 1.63 Å, 1 V at 1.90 Å, 1 Li at 1.92 Å
O ×4 at 0.7280 0.8291 0.2006; neighbours 1 Si at 1.63 Å, 1 V at 1.88 Å, 1 Li at 2.02 Å
O ×4 at 0.7684 0.1069 0.4515; neighbours 1 Si at 1.62 Å, 1 V at 1.92 Å, 1 Li at 2.00 Å
O ×4 at 0.6956 0.2852 0.2031; neighbours 1 Si at 1.62 Å, 1 V at 1.89 Å, 1 Li at 1.98 Å
O ×4 at 0.6678 0.4107 0.0249; neighbours 1 Si at 1.63 Å, 1 V at 1.91 Å, 1 Li at 1.95 Å
O ×4 at 0.7238 0.7750 0.4264; neighbours 1 Si at 1.63 Å, 1 V at 1.89 Å, 1 Li at 2.02 Å
O ×4 at 0.6371 0.8861 0.0178; neighbours 1 Si at 1.63 Å, 1 V at 1.89 Å, 1 Li at 1.99 Å
O ×4 at 0.6513 0.5954 0.1771; neighbours 1 Si at 1.62 Å, 1 V at 1.90 Å, 1 Li at 2.11 Å
O ×4 at 0.6809 0.3247 0.4272; neighbours 1 Si at 1.62 Å, 1 V at 1.90 Å, 1 Li at 2.01 Å
O ×4 at 0.6251 0.0947 0.3583; neighbours 1 Si at 1.63 Å, 1 V at 1.91 Å, 1 Li at 1.93 Å
O ×4 at 0.6158 0.5963 0.3643; neighbours 1 Si at 1.63 Å, 1 V at 1.89 Å, 1 Li at 1.93 Å
O ×4 at 0.5888 0.0398 0.1704; neighbours 1 Si at 1.63 Å, 1 V at 1.89 Å, 1 Li at 1.96 Å
O ×4 at 0.5821 0.8007 0.4597; neighbours 1 Si at 1.62 Å, 1 V at 1.91 Å, 1 Li at 2.01 Å
O ×4 at 0.5299 0.3843 0.1062; neighbours 1 Si at 1.63 Å, 1 Li at 1.89 Å, 1 V at 1.90 Å
O ×4 at 0.5532 0.3588 0.2663; neighbours 1 Si at 1.63 Å, 1 V at 1.91 Å, 1 Li at 2.03 Å
O ×4 at 0.5400 0.8618 0.2767; neighbours 1 Si at 1.63 Å, 1 V at 1.91 Å, 1 Li at 2.03 Å
O ×4 at 0.5157 0.3502 0.4474; neighbours 1 Si at 1.62 Å, 1 V at 1.91 Å, 1 Li at 1.98 Å
Volume 85.6 Å³ per formula unit, formation energy -438 kcal/mol